Crystal structures (computed, machine-learned potential, ±1.5 kcal/mol per atom)

### Mn12O5F19
Space group P1 (No. 1), 36 atoms in the conventional cell
Cell: a = 4.698 Å, b = 5.689 Å, c = 15.784 Å, α = 89.24 °, β = 89.66 °, γ = 87.70 °
Mn ×1 at 0.9997 0.1641 0.4149; neighbours 1 O at 2.01 Å, 5 F at 2.07–2.23 Å
Mn ×1 at 0.0182 0.8277 0.2401; neighbours 5 F at 2.05–2.25 Å, 1 O at 2.11 Å
Mn ×1 at 0.9878 0.1691 0.0828; neighbours 2 O at 1.91–1.93 Å, 4 F at 1.97–2.17 Å
Mn ×1 at 0.0190 0.1669 0.7379; neighbours 2 O at 1.85 Å, 4 F at 2.02–2.16 Å
Mn ×1 at 0.0183 0.8350 0.5828; neighbours 5 F at 1.99–2.21 Å, 1 O at 2.18 Å
Mn ×1 at 0.0001 0.8493 0.9129; neighbours 6 F at 2.02–2.15 Å
Mn ×1 at 0.5084 0.3147 0.5943; neighbours 2 O at 1.85 Å, 4 F at 2.01–2.12 Å
Mn ×1 at 0.5306 0.3346 0.9263; neighbours 5 F at 2.09–2.20 Å, 1 O at 2.10 Å
Mn ×1 at 0.5002 0.3362 0.2551; neighbours 5 F at 2.03–2.18 Å, 1 O at 2.07 Å
Mn ×1 at 0.4855 0.6683 0.0832; neighbours 2 O at 1.91–1.94 Å, 4 F at 1.97–2.17 Å
Mn ×1 at 0.5264 0.6311 0.4158; neighbours 1 O at 1.76 Å, 5 F at 1.96–2.19 Å
Mn ×1 at 0.5196 0.6419 0.7498; neighbours 5 F at 2.04–2.14 Å, 1 O at 2.13 Å
O ×1 at 0.2411 0.1175 0.6416; neighbours 3 Mn at 1.86–2.18 Å
O ×1 at 0.2170 0.9020 0.1234; neighbours 3 Mn at 1.91–2.11 Å
O ×1 at 0.7233 0.4077 0.0423; neighbours 3 Mn at 1.91–2.10 Å
O ×1 at 0.7220 0.4034 0.3644; neighbours 3 Mn at 1.76–2.07 Å
O ×1 at 0.7381 0.3578 0.6876; neighbours 3 Mn at 1.85–2.13 Å
F ×1 at 0.2229 0.0998 0.3037; neighbours 3 Mn at 2.05–2.12 Å
F ×1 at 0.1876 0.1446 0.9718; neighbours 3 Mn at 1.99–2.15 Å
F ×1 at 0.2581 0.8598 0.4674; neighbours 3 Mn at 1.96–2.23 Å
F ×1 at 0.2438 0.9111 0.8018; neighbours 3 Mn at 2.03–2.14 Å
F ×1 at 0.2321 0.4078 0.1472; neighbours 3 Mn at 2.09–2.17 Å
F ×1 at 0.2524 0.6067 0.3191; neighbours 3 Mn at 2.01–2.15 Å
F ×1 at 0.2875 0.3680 0.4863; neighbours 3 Mn at 2.01–2.19 Å
F ×1 at 0.2787 0.6044 0.6420; neighbours 3 Mn at 1.99–2.08 Å
F ×1 at 0.2644 0.3941 0.8130; neighbours 3 Mn at 2.12–2.20 Å
F ×1 at 0.2791 0.6297 0.9765; neighbours 3 Mn at 1.97–2.17 Å
F ×1 at 0.6777 0.6425 0.1935; neighbours 3 Mn at 1.97–2.18 Å
F ×1 at 0.7271 0.5815 0.5290; neighbours 3 Mn at 2.04–2.21 Å
F ×1 at 0.7322 0.6166 0.8642; neighbours 3 Mn at 2.02–2.12 Å
F ×1 at 0.7716 0.1206 0.1888; neighbours 3 Mn at 1.97–2.14 Å
F ×1 at 0.7628 0.0871 0.5231; neighbours 3 Mn at 2.06–2.09 Å
F ×1 at 0.7604 0.8814 0.3592; neighbours 3 Mn at 2.03–2.25 Å
F ×1 at 0.7304 0.9192 0.0183; neighbours 3 Mn at 2.12–2.17 Å
F ×1 at 0.7843 0.1284 0.8444; neighbours 3 Mn at 2.02–2.13 Å
F ×1 at 0.7918 0.8694 0.6952; neighbours 3 Mn at 2.04–2.16 Å
Volume 421.5 Å³ per formula unit, formation energy -2212 kcal/mol

### CrH12C8Sb2O5
Space group C2/c (No. 15), 224 atoms in the conventional cell
Cell: a = 18.267 Å, b = 8.201 Å, c = 18.338 Å, β = 106.13 °
Cr ×8 at 0.8591 0.5099 0.6324; neighbours 4 C at 1.85–1.90 Å, 2 Sb at 2.56 Å
Sb ×8 at 0.7253 0.3812 0.6014; neighbours 1 O at 1.95 Å, 2 C at 2.12 Å, 1 Cr at 2.58 Å
Sb ×8 at 0.9045 0.2546 0.5768; neighbours 1 O at 1.96 Å, 2 C at 2.11 Å, 1 Cr at 2.56 Å
H ×8 at 0.7400 0.1246 0.6937; neighbours 1 C at 1.09 Å
H ×8 at 0.6509 0.1087 0.6242; neighbours 1 C at 1.09 Å
H ×8 at 0.7371 0.0555 0.6011; neighbours 1 C at 1.09 Å
H ×8 at 0.5877 0.4204 0.6245; neighbours 1 C at 1.09 Å
H ×8 at 0.6577 0.5192 0.6979; neighbours 1 C at 1.09 Å
H ×8 at 0.6254 0.6146 0.6075; neighbours 1 C at 1.09 Å
H ×8 at 0.9469 0.9479 0.6111; neighbours 1 C at 1.09 Å
H ×8 at 0.5018 0.5767 0.6846; neighbours 1 C at 1.09 Å
H ×8 at 0.9059 0.0259 0.6813; neighbours 1 C at 1.09 Å
H ×8 at 0.9670 0.3456 0.4659; neighbours 1 C at 1.09 Å
H ×8 at 0.5387 0.8249 0.5537; neighbours 1 C at 1.09 Å
H ×8 at 0.5015 0.6484 0.4996; neighbours 1 C at 1.09 Å
C ×8 at 0.8348 0.6185 0.5373; neighbours 1 O at 1.15 Å, 1 Cr at 1.90 Å
C ×8 at 0.8870 0.4035 0.7272; neighbours 1 O at 1.15 Å, 1 Cr at 1.89 Å
C ×8 at 0.8237 0.6871 0.6751; neighbours 1 O at 1.16 Å, 1 Cr at 1.85 Å
C ×8 at 0.9548 0.6038 0.6539; neighbours 1 O at 1.16 Å, 1 Cr at 1.85 Å
C ×8 at 0.7111 0.1370 0.6335; neighbours 3 H at 1.09 Å, 1 Sb at 2.12 Å
C ×8 at 0.6378 0.4986 0.6370; neighbours 3 H at 1.09 Å, 1 Sb at 2.12 Å
C ×8 at 0.9452 0.0517 0.6476; neighbours 3 H at 1.09 Å, 1 Sb at 2.11 Å
C ×8 at 0.9878 0.2697 0.5160; neighbours 3 H at 1.09 Å, 1 Sb at 2.13 Å
O ×8 at 0.8232 0.6916 0.4818; neighbours 1 C at 1.15 Å
O ×8 at 0.9064 0.3410 0.7858; neighbours 1 C at 1.15 Å
O ×8 at 0.8027 0.7985 0.7022; neighbours 1 C at 1.16 Å
O ×8 at 0.5135 0.1676 0.6671; neighbours 1 C at 1.16 Å
O ×8 at 0.6751 0.3750 0.4926; neighbours 2 Sb at 1.95 Å
Volume 329.9 Å³ per formula unit, formation energy -261 kcal/mol

### Mg6NiSn
Space group Amm2 (No. 38), 16 atoms in the conventional cell
Cell: a = 4.846 Å, b = 6.161 Å, c = 10.696 Å
Mg ×4 at 0.0000 0.2568 0.4202; neighbours 2 Ni at 2.89–3.28 Å, 8 Mg at 3.00–3.16 Å, 2 Sn at 3.05 Å
Mg ×2 at 0.0000 0.5000 0.1670; neighbours 10 Mg at 2.99–3.10 Å, 2 Ni at 3.08 Å
Mg ×4 at 0.5000 0.7629 0.0901; neighbours 2 Ni at 2.90 Å, 8 Mg at 2.92–3.24 Å, 2 Sn at 2.96–3.22 Å
Mg ×2 at 0.5000 0.5000 0.3309; neighbours 10 Mg at 2.99–3.13 Å, 2 Sn at 3.08 Å
Ni ×2 at 0.0000 0.0000 0.1517; neighbours 10 Mg at 2.89–3.28 Å, 2 Sn at 3.09 Å
Sn ×2 at 0.5000 0.0000 0.3303; neighbours 10 Mg at 2.96–3.22 Å, 2 Ni at 3.09 Å
Volume 159.7 Å³ per formula unit, formation energy -4 kcal/mol

### Li3Ac
Space group I4/mmm (No. 139), 8 atoms in the conventional cell
Cell: a = 4.907 Å, c = 9.195 Å
Li ×4 at 0.0000 0.5000 0.2500; neighbours 4 Ac at 3.36 Å
Li ×2 at 0.5000 0.5000 0.0000; neighbours 4 Ac at 3.47 Å
Ac ×2 at 0.5000 0.5000 0.5000; neighbours 12 Li at 3.36–3.47 Å, 4 Ac at 4.91 Å
Volume 110.7 Å³ per formula unit, formation energy 17 kcal/mol

Crystal structures (±0.05 eV/atom)

### Gd4Co3
Space group P-3 (No. 147), 21 atoms in the conventional cell
Cell: a = 11.359 Å, c = 4.100 Å
Gd ×6 at 0.5150 0.3805 0.2516; neighbours 7 Co at 2.89–3.06 Å, 10 Gd at 3.54–4.10 Å
Gd ×6 at 0.9761 0.2220 0.2481; neighbours 5 Co at 2.83–4.07 Å, 12 Gd at 3.36–4.62 Å
Co ×6 at 0.1593 0.7201 0.2519; neighbours 1 Co at 2.34 Å, 8 Gd at 2.83–3.08 Å
Co ×2 at 0.3333 0.6667 0.2472; neighbours 3 Co at 2.34 Å, 6 Gd at 2.89 Å
Co ×1 at 0.0000 0.0000 0.5000; neighbours 12 Gd at 2.86–4.07 Å
Volume 152.7 Å³ per formula unit, formation energy -0.106 eV/atom
Same arrangement of atoms: Y4Co3, Lu4Co3, Tb4Co3, Dy4Co3

---

### HgC4NCl3
Space group P2_1 (No. 4), 36 atoms in the conventional cell
Cell: a = 7.705 Å, b = 13.226 Å, c = 7.884 Å, β = 100.46 °
Hg ×2 at 0.3835 0.4903 0.7608; neighbours 1 C at 2.09 Å, 3 Cl at 2.34–2.88 Å
Hg ×2 at 0.8824 0.5582 0.8137; neighbours 1 C at 2.18 Å, 4 Cl at 2.37–3.14 Å
C ×2 at 0.7432 0.7368 0.2701; neighbours 1 N at 1.35 Å, 1 C at 1.35 Å
C ×2 at 0.5797 0.7092 0.2928; neighbours 2 C at 1.23–1.35 Å
C ×2 at 0.8792 0.6438 0.0490; neighbours 1 N at 1.17 Å, 1 Hg at 2.18 Å
C ×2 at 0.4313 0.7046 0.3307; neighbours 1 C at 1.23 Å, 1 Cl at 1.60 Å
C ×2 at 0.0053 0.7982 0.7516; neighbours 1 N at 1.18 Å
C ×2 at 0.6214 0.9295 0.4847; neighbours 2 C at 1.38 Å, 1 Hg at 2.09 Å
C ×2 at 0.5460 0.9022 0.6255; neighbours 2 C at 1.35–1.39 Å, 1 Cl at 1.64 Å
C ×2 at 0.7176 0.8802 0.6251; neighbours 1 N at 1.33 Å, 2 C at 1.35–1.38 Å
N ×2 at 0.8120 0.6799 0.1561; neighbours 2 C at 1.17–1.35 Å
N ×2 at 0.8710 0.8396 0.6967; neighbours 2 C at 1.18–1.33 Å
Cl ×2 at 0.2659 0.5130 0.0123; neighbours 2 Hg at 2.34–3.14 Å
Cl ×2 at 0.6267 0.3978 0.2810; neighbours 1 C at 1.64 Å
Cl ×2 at 0.5644 0.6594 0.7321; neighbours 2 Hg at 2.67–2.76 Å
Cl ×2 at 0.7240 0.4013 0.8822; neighbours 2 Hg at 2.52–2.88 Å
Cl ×2 at 0.9803 0.5495 0.5459; neighbours 1 Hg at 2.37 Å
Cl ×2 at 0.2378 0.6859 0.3703; neighbours 1 C at 1.60 Å
Volume 197.5 Å³ per formula unit, formation energy 0.524 eV/atom

---

### Ba4PbTi5O15
Space group P1 (No. 1), 25 atoms in the conventional cell
Cell: a = 3.959 Å, b = 4.023 Å, c = 19.899 Å, α = 90.21 °, β = 90.02 °, γ = 90.09 °
Ba ×1 at 0.0007 0.0057 0.8002; neighbours 12 O at 2.77–2.96 Å
Ba ×1 at 0.0051 0.9959 0.5995; neighbours 12 O at 2.77–2.90 Å
Ba ×1 at 0.0024 0.0043 0.3985; neighbours 12 O at 2.76–2.92 Å
Ba ×1 at 0.9962 0.0054 0.1973; neighbours 12 O at 2.73–2.93 Å
Ti ×1 at 0.4968 0.5333 0.8987; neighbours 6 O at 1.81–2.21 Å
Ti ×1 at 0.5141 0.4785 0.6974; neighbours 6 O at 1.86–2.16 Å
Ti ×1 at 0.5147 0.5192 0.4963; neighbours 6 O at 1.86–2.17 Å
Ti ×1 at 0.4876 0.5207 0.2954; neighbours 6 O at 1.85–2.18 Å
Ti ×1 at 0.4892 0.5298 0.0952; neighbours 6 O at 1.80–2.23 Å
Pb ×1 at 0.9917 0.0809 0.9972; neighbours 9 O at 2.46–3.04 Å
O ×1 at 0.5009 0.9832 0.9021; neighbours 2 Ti at 1.81–2.21 Å, 2 Pb at 2.74–2.79 Å, 2 Ba at 2.83 Å
O ×1 at 0.4964 0.0160 0.7018; neighbours 2 Ti at 1.86–2.16 Å, 4 Ba at 2.77–2.87 Å
O ×1 at 0.4982 0.9798 0.5008; neighbours 2 Ti at 1.86–2.17 Å, 4 Ba at 2.77–2.85 Å
O ×1 at 0.5045 0.9796 0.3000; neighbours 2 Ti at 1.85–2.18 Å, 4 Ba at 2.78–2.87 Å
O ×1 at 0.5013 0.9763 0.1004; neighbours 2 Ti at 1.80–2.23 Å, 2 Ba at 2.75–2.78 Å, 2 Pb at 2.86–2.91 Å
O ×1 at 0.0005 0.4814 0.9040; neighbours 2 Ti at 1.98–2.01 Å, 2 Pb at 2.46–3.04 Å, 2 Ba at 2.81–2.96 Å
O ×1 at 0.9914 0.5086 0.7024; neighbours 2 Ti at 1.90–2.08 Å, 4 Ba at 2.79–2.90 Å
O ×1 at 0.9933 0.4877 0.5014; neighbours 2 Ti at 1.90–2.07 Å, 4 Ba at 2.79–2.92 Å
O ×1 at 0.0088 0.4884 0.3004; neighbours 2 Ti at 1.90–2.07 Å, 4 Ba at 2.76–2.93 Å
O ×1 at 0.0043 0.4792 0.0995; neighbours 2 Ti at 1.93–2.05 Å, 1 Pb at 2.59 Å, 2 Ba at 2.73–2.87 Å
O ×1 at 0.5030 0.4658 0.0012; neighbours 2 Ti at 1.89–2.06 Å, 2 Pb at 2.48–2.55 Å
O ×1 at 0.4977 0.5017 0.8041; neighbours 2 Ti at 1.89–2.13 Å, 4 Ba at 2.80–2.84 Å
O ×1 at 0.4969 0.4979 0.6031; neighbours 2 Ti at 1.88–2.13 Å, 4 Ba at 2.80–2.85 Å
O ×1 at 0.5013 0.4905 0.4021; neighbours 2 Ti at 1.88–2.13 Å, 4 Ba at 2.78–2.86 Å
O ×1 at 0.5028 0.4905 0.2011; neighbours 2 Ti at 1.88–2.11 Å, 4 Ba at 2.76–2.89 Å
Volume 316.9 Å³ per formula unit, formation energy -3.246 eV/atom

---

### Li4Mn3Cr2Sn3O16
Space group P1 (No. 1), 28 atoms in the conventional cell
Cell: a = 5.915 Å, b = 6.000 Å, c = 9.450 Å, α = 89.63 °, β = 89.91 °, γ = 60.85 °
Li ×1 at 0.6623 0.6857 0.8879; neighbours 4 O at 1.99–2.00 Å
Li ×1 at 0.9740 0.9927 0.9912; neighbours 4 O at 1.75–2.10 Å
Li ×1 at 0.9915 0.9714 0.4990; neighbours 4 O at 1.75–2.02 Å
Li ×1 at 0.3382 0.3316 0.3984; neighbours 4 O at 1.95–2.07 Å
Mn ×1 at 0.8400 0.8233 0.2170; neighbours 6 O at 1.91–2.24 Å
Mn ×1 at 0.6607 0.1762 0.7149; neighbours 6 O at 1.93–2.26 Å
Mn ×1 at 0.1668 0.6583 0.7149; neighbours 6 O at 1.90–1.99 Å
Cr ×1 at 0.6823 0.6491 0.4891; neighbours 6 O at 1.98–2.12 Å
Cr ×1 at 0.3303 0.3529 0.9814; neighbours 6 O at 1.97–2.10 Å
Sn ×1 at 0.8281 0.3387 0.2120; neighbours 6 O at 2.01–2.07 Å
Sn ×1 at 0.3402 0.8378 0.2123; neighbours 6 O at 2.03–2.07 Å
Sn ×1 at 0.1732 0.1626 0.7106; neighbours 6 O at 2.04–2.10 Å
O ×1 at 0.8334 0.3120 0.5974; neighbours 1 Mn at 1.93 Å, 1 Li at 2.02 Å, 1 Cr at 2.04 Å, 1 Sn at 2.06 Å
O ×1 at 0.5123 0.5236 0.3447; neighbours 1 Li at 1.95 Å, 1 Cr at 2.05 Å, 2 Sn at 2.06 Å
O ×1 at 0.6770 0.6774 0.0998; neighbours 1 Mn at 1.94 Å, 1 Li at 2.00 Å, 2 Sn at 2.04–2.06 Å
O ×1 at 0.9948 0.9939 0.3139; neighbours 1 Li at 1.75 Å, 1 Mn at 1.91 Å, 2 Sn at 2.03 Å
O ×1 at 0.9939 0.9850 0.8065; neighbours 1 Li at 1.75 Å, 2 Mn at 1.92 Å, 1 Sn at 2.04 Å
O ×1 at 0.3262 0.8243 0.6005; neighbours 1 Li at 1.98 Å, 1 Mn at 1.99 Å, 1 Sn at 2.06 Å, 1 Cr at 2.12 Å
O ×1 at 0.9714 0.4936 0.3525; neighbours 1 Li at 1.95 Å, 1 Cr at 1.98 Å, 1 Sn at 2.03 Å, 1 Mn at 2.15 Å
O ×1 at 0.5431 0.9495 0.3456; neighbours 1 Mn at 1.96 Å, 1 Sn at 2.07 Å, 1 Li at 2.07 Å, 1 Cr at 2.07 Å
O ×1 at 0.1633 0.1653 0.0925; neighbours 2 Sn at 2.05–2.07 Å, 1 Li at 2.10 Å, 1 Cr at 2.10 Å
O ×1 at 0.8575 0.7962 0.6027; neighbours 1 Li at 1.87 Å, 2 Mn at 1.92–2.26 Å, 1 Cr at 1.98 Å
O ×1 at 0.4853 0.0565 0.8428; neighbours 1 Mn at 1.94 Å, 1 Li at 1.99 Å, 1 Cr at 2.04 Å, 1 Sn at 2.06 Å
O ×1 at 0.0376 0.4881 0.8378; neighbours 1 Mn at 1.93 Å, 1 Li at 2.00 Å, 1 Cr at 2.03 Å, 1 Sn at 2.10 Å
O ×1 at 0.3397 0.3476 0.6078; neighbours 2 Mn at 1.93–1.94 Å, 1 Li at 1.98 Å, 1 Sn at 2.05 Å
O ×1 at 0.6581 0.1872 0.0913; neighbours 1 Li at 1.91 Å, 1 Cr at 1.99 Å, 1 Sn at 2.01 Å, 1 Mn at 2.24 Å
O ×1 at 0.4491 0.5205 0.8436; neighbours 2 Mn at 1.90–2.20 Å, 1 Cr at 1.97 Å, 1 Li at 1.99 Å
O ×1 at 0.1515 0.6809 0.1002; neighbours 1 Li at 1.93 Å, 1 Mn at 1.95 Å, 1 Cr at 2.06 Å, 1 Sn at 2.07 Å
Volume 292.9 Å³ per formula unit, formation energy -2.096 eV/atom